Mixtures of solids and their lowest-energy products at 0 K (computed, from a machine-learned potential)

2 H2O + Zr -> 2 H2 + ZrO2   -108 ± 9 kcal/mol
Y2Te3 + Mn: no products of lower energy found
PbBr2 + CuBr2: no products of lower energy found
Na2O + Mo: no products of lower energy found
AuBr3 + Bi -> Au + BiBr3   -53 ± 2 kcal/mol
Ag2S + HfS2 -> Ag2HfS3   0 ± 3 kcal/mol


2 Yb2Se3 + 3 Ce ⟶ Yb + 3 CeSe + 3 YbSe   -155 ± 11 kcal/mol
SnS2 + Bi2S3: no products of lower energy found
5 TlBr3 + 3 Pa ⟶ 2 Tl + 3 PaBr4 + 3 TlBr   -464 ± 10 kcal/mol
BaTe + Li2Te: no products of lower energy found


NiBr2 + 2 Cs = Ni + 2 CsBr   -594 ± 10 kJ/mol
SmBr3 + YBr3: no products of lower energy found
Sc2S3 + Os: no products of lower energy found


TlI3 + La = Tl + LaI3   -130 ± 2 kcal/mol
Rh2Se3 + 2 Pm = 2 Rh + Pm2Se3   -199 ± 6 kcal/mol
MoF6 + 2 SbF3 = MoF5 + Sb2F7   -5 ± 3 kcal/mol
As2Te3 + ZnTe: no products of lower energy found
ZnCl2 + PmCl3: no products of lower energy found
Tl2Te + Eu = 2 Tl + EuTe   -75 ± 4 kcal/mol